Relaxed crystal structures (calculated, ±0.03 eV per atom)

### LiNiSnO4
Space group P2/m (No. 10), 7 atoms in the conventional cell
Cell: a = 5.038 Å, b = 2.969 Å, c = 5.243 Å, β = 107.22 °
Li ×1 at 0.0000 0.0000 0.0000; neighbours 6 O at 2.09–2.21 Å
Ni ×1 at 0.5000 0.5000 0.0000; neighbours 6 O at 1.93–2.08 Å
Sn ×1 at 0.5000 0.0000 0.5000; neighbours 6 O at 2.05–2.09 Å
O ×2 at 0.3000 0.0000 0.7980; neighbours 2 Ni at 1.93 Å, 1 Li at 2.09 Å, 1 Sn at 2.09 Å
O ×2 at 0.2685 0.5000 0.2686; neighbours 2 Sn at 2.05 Å, 1 Ni at 2.08 Å, 2 Li at 2.21 Å
Volume 74.9 Å³ per formula unit, formation energy -11.42 eV per formula unit

---

### Ba2WO3F4
Space group Cc (No. 9), 40 atoms in the conventional cell
Cell: a = 11.372 Å, b = 9.378 Å, c = 7.147 Å, β = 126.10 °
Ba ×4 at 0.8802 0.6175 0.5559; neighbours 7 F at 2.67–3.00 Å, 3 O at 2.81–2.91 Å
Ba ×4 at 0.1728 0.3235 0.8814; neighbours 7 F at 2.59–3.43 Å, 5 O at 2.86–3.32 Å
W ×4 at 0.9962 0.0318 0.0052; neighbours 4 O at 1.74–1.95 Å, 2 F at 2.06–2.10 Å
O ×4 at 0.3195 0.4069 0.3763; neighbours 1 W at 1.74 Å, 3 Ba at 2.91–3.04 Å
O ×4 at 0.0116 0.9368 0.2613; neighbours 2 W at 1.88–1.95 Å, 2 Ba at 2.86–3.32 Å
O ×4 at 0.0966 0.8158 0.6633; neighbours 1 W at 1.76 Å, 3 Ba at 2.81–2.93 Å
F ×4 at 0.6913 0.5835 0.6607; neighbours 1 W at 2.10 Å, 3 Ba at 2.68–3.00 Å
F ×4 at 0.0611 0.5372 0.9979; neighbours 4 Ba at 2.59–2.75 Å
F ×4 at 0.9154 0.8339 0.8596; neighbours 1 W at 2.06 Å, 3 Ba at 2.82–3.43 Å
F ×4 at 0.8778 0.3493 0.6773; neighbours 4 Ba at 2.59–2.77 Å
Volume 154.0 Å³ per formula unit, formation energy -34.14 eV per formula unit

---

### Na5HfTa3Si6O24
Space group P1 (No. 1), 117 atoms in the conventional cell
Cell: a = 8.912 Å, b = 8.920 Å, c = 22.074 Å, α = 89.44 °, β = 89.90 °, γ = 60.19 °
Na: neighbours 6 to 8 O at 2.31–3.03 Å
Hf: neighbours 6 O at 1.95–2.16 Å
Ta: neighbours 6 O at 1.90–2.06 Å
Si: neighbours 4 O at 1.59–1.65 Å
O: neighbours 1 Si at 1.59–1.65 Å, 0 to 1 Hf at 1.95–2.16 Å, 0 to 3 Na at 2.31–3.03 Å, 0 to 1 Ta at 1.90–2.06 Å
Volume 507.5 Å³ per formula unit, formation energy -118.68 eV per formula unit